Crystal structures (computed, ±5 kJ/mol per atom)

### ZnC8N6
Space group P-31m (No. 162), 45 atoms in the conventional cell
Cell: a = 13.059 Å, c = 5.230 Å
Zn ×1 at 0.0000 0.0000 0.0000; neighbours 6 N at 2.13 Å
Zn ×2 at 0.3333 0.6667 0.5000; neighbours 6 N at 2.12 Å
C ×6 at 0.0000 0.6661 0.7525; neighbours 3 C at 1.40 Å
C ×6 at 0.0000 0.7732 0.7696; neighbours 1 N at 1.16 Å, 1 C at 1.40 Å
C ×12 at 0.1071 0.6664 0.7343; neighbours 1 N at 1.16 Å, 1 C at 1.40 Å
N ×6 at 0.0000 0.8618 0.7833; neighbours 1 C at 1.16 Å, 1 Zn at 2.13 Å
N ×12 at 0.1956 0.6661 0.7173; neighbours 1 C at 1.16 Å, 1 Zn at 2.12 Å
Volume 257.5 Å³ per formula unit, formation energy 605 kJ/mol

---

### ZnC4N6
Space group Pnma (No. 62), 44 atoms in the conventional cell
Cell: a = 7.631 Å, b = 7.598 Å, c = 11.603 Å
Zn ×4 at 0.7095 0.2500 0.6554; neighbours 4 N at 1.94–1.97 Å
C ×4 at 0.4401 0.7500 0.0200; neighbours 2 N at 1.16–1.29 Å
C ×4 at 0.6447 0.7500 0.4754; neighbours 2 N at 1.16–1.29 Å
C ×8 at 0.7314 0.3981 0.2766; neighbours 2 N at 1.17–1.29 Å
N ×8 at 0.7793 0.9605 0.2535; neighbours 1 C at 1.17 Å, 1 Zn at 1.97 Å
N ×4 at 0.2904 0.7500 0.9679; neighbours 2 C at 1.29 Å
N ×4 at 0.1675 0.2500 0.1891; neighbours 2 C at 1.29 Å
N ×4 at 0.4175 0.2500 0.9440; neighbours 1 C at 1.16 Å, 1 Zn at 1.96 Å
N ×4 at 0.9938 0.2500 0.9336; neighbours 1 C at 1.16 Å, 1 Zn at 1.94 Å
Volume 168.2 Å³ per formula unit, formation energy 320 kJ/mol